# Polymorphs of DyMnO3 (calculated, machine-learned potential, ±3 kJ/mol)

a) P6_3cm, 62.1 Å³ per formula unit, energy above the lowest 0.7 kJ/mol
   Dy: 7 O at 2.27–2.31 Å
   Dy: 7 O at 2.27–2.42 Å
   Mn: 5 O at 1.88–2.07 Å
   O: 1 Mn at 1.88 Å, 3 Dy at 2.27 Å
   O: 1 Mn at 1.88 Å, 3 Dy at 2.30 Å
   O: 3 Mn at 2.07 Å, 1 Dy at 2.30 Å
   O: 3 Mn at 2.06 Å, 1 Dy at 2.42 Å
b) Pnma, 63.3 Å³ per formula unit, energy above the lowest 173.9 kJ/mol
   Dy: 6 O at 2.21–2.25 Å
   Mn: 4 O at 1.94–2.02 Å
   O: 4 Dy at 2.21–2.24 Å
   O: 2 Mn at 1.94–2.02 Å, 1 Dy at 2.25 Å
c) Pnma, 56.4 Å³ per formula unit, energy above the lowest 0.0 kJ/mol
   Dy: 9 O at 2.25–3.21 Å
   Mn: 6 O at 1.91–2.22 Å
   O: 2 Mn at 1.91–2.22 Å, 3 Dy at 2.28–2.56 Å
   O: 2 Mn at 1.95 Å, 3 Dy at 2.25–3.21 Å

---

# Polymorphs of DyNi12B6 (±3 kcal/mol)

a) R-3m, 189.4 Å³ per formula unit, energy above the lowest 0.2 kcal/mol; a = 9.463 Å, c = 7.325 Å
   Dy: 18 Ni at 3.03–3.24 Å, 6 B at 3.10 Å
   Ni: 3 to 4 B at 2.03–2.09 Å, 7 to 9 Ni at 2.46–2.59 Å, 1 to 2 Dy at 3.03–3.24 Å
   B: 7 Ni at 2.03–2.09 Å, 1 Dy at 3.10 Å

b) Cmc2_1, 190.3 Å³ per formula unit, energy above the lowest 0.0 kcal/mol; a = 9.501 Å, b = 7.335 Å, c = 10.923 Å
   Dy: 6 B at 2.97–3.26 Å, 18 Ni at 3.00–3.37 Å
   Ni: 3 to 4 B at 1.97–2.60 Å, 7 to 9 Ni at 2.43–2.65 Å, 1 to 2 Dy at 3.00–3.37 Å
   B: 7 to 8 Ni at 1.97–2.60 Å, 1 Dy at 2.97–3.26 Å

---

# Polymorphs of DyNi4Al (±4 kJ/mol)

A) P-6m2, 84.4 Å³ per formula unit, energy above the lowest 37.4 kJ/mol
   Dy: 15 Ni at 2.90–3.17 Å, 3 Al at 2.90 Å, 2 Dy at 3.86 Å
   Al: 9 Ni at 2.42–2.90 Å, 3 Dy at 2.90 Å
   Ni: 6 Ni at 2.40 Å, 3 Dy at 2.90 Å, 3 Al at 2.90 Å
   Ni: 6 Ni at 2.40–2.54 Å, 2 Al at 2.42 Å, 4 Dy at 3.17 Å

B) Cmmm, 83.7 Å³ per formula unit, energy above the lowest 0.0 kJ/mol
   Dy: 14 Ni at 2.78–3.16 Å, 4 Al at 3.20 Å, 2 Dy at 4.01 Å
   Al: 8 Ni at 2.44–2.45 Å, 4 Dy at 3.20 Å
   Ni: 2 Al at 2.45 Å, 7 Ni at 2.46–2.84 Å, 3 Dy at 2.78–2.86 Å
   Ni: 2 Al at 2.44 Å, 6 Ni at 2.46–2.49 Å, 4 Dy at 3.16 Å